Relaxed crystal structures (calculated, from a machine-learned potential, ±0.03 eV per atom)

### Li5Fe4P8O28
Space group P1 (No. 1), 90 atoms in the conventional cell
Cell: a = 9.533 Å, b = 9.593 Å, c = 10.918 Å, α = 78.43 °, β = 89.86 °, γ = 89.81 °
Li: neighbours 4 to 5 O at 1.76–2.41 Å
Fe: neighbours 5 to 6 O at 1.88–2.30 Å
P: neighbours 4 O at 1.45–1.62 Å
O: neighbours 1 to 2 P at 1.45–1.62 Å, 0 to 2 Li at 1.76–2.41 Å, 0 to 2 Fe at 1.88–2.30 Å
Volume 489.1 Å³ per formula unit, formation energy -106.71 eV per formula unit

---

### LiFePO4
Space group P-1 (No. 2), 14 atoms in the conventional cell
Cell: a = 4.540 Å, b = 5.175 Å, c = 7.213 Å, α = 89.35 °, β = 76.05 °, γ = 76.33 °
Li ×2 at 0.7329 0.2893 0.0066
Fe ×2 at 0.9612 0.2386 0.3924
P ×2 at 0.3516 0.1887 0.7447
O ×2 at 0.1645 0.3747 0.6210
O ×2 at 0.3100 0.9103 0.3752
O ×2 at 0.6536 0.6626 0.0742
O ×2 at 0.2020 0.9515 0.7967
Volume 79.8 Å³ per formula unit, formation energy -16.26 eV per formula unit

---

### Li7Fe2P7O24
Space group P2/c (No. 13), 80 atoms in the conventional cell
Cell: a = 14.759 Å, b = 4.934 Å, c = 12.219 Å, β = 100.58 °
Li ×4 at 0.9496 0.7552 0.4797
Li ×4 at 0.8589 0.8343 0.0953
Li ×4 at 0.6229 0.1860 0.4015
Li ×2 at 0.5000 0.7235 0.2500
Fe ×4 at 0.7166 0.6405 0.2666
P ×2 at 0.0000 0.4746 0.2500
P ×4 at 0.8632 0.1414 0.3279
P ×4 at 0.7246 0.3394 0.0294
P ×4 at 0.5925 0.1505 0.1664
O ×4 at 0.9843 0.6244 0.1420
O ×4 at 0.9166 0.2671 0.2375
O ×4 at 0.9290 0.1325 0.4368
O ×4 at 0.8307 0.8675 0.2783
O ×4 at 0.8091 0.1799 0.0206
O ×4 at 0.7831 0.3282 0.3306
O ×4 at 0.7425 0.5787 0.1102
O ×4 at 0.6563 0.1294 0.0749
O ×4 at 0.6398 0.9653 0.2609
O ×4 at 0.6685 0.5734 0.4179
O ×4 at 0.5964 0.4429 0.2079
O ×4 at 0.4983 0.0514 0.1208
Volume 437.3 Å³ per formula unit, formation energy -98.36 eV per formula unit

Relaxed crystal structures (±0.03 eV/atom)

### LiFe2P3O12
Space group P1 (No. 1), 36 atoms in the conventional cell
Cell: a = 8.058 Å, b = 8.068 Å, c = 8.577 Å, α = 62.40 °, β = 62.28 °, γ = 60.14 °
Li ×1 at 0.9330 0.7429 0.6518; neighbours 4 O at 1.90–2.27 Å
Li ×1 at 0.4994 0.0029 0.0133; neighbours 5 O at 2.15–2.37 Å
Fe ×1 at 0.1564 0.6479 0.0452; neighbours 6 O at 1.82–1.87 Å
Fe ×1 at 0.3626 0.8542 0.4256; neighbours 6 O at 1.93–2.02 Å
Fe ×1 at 0.8460 0.3406 0.9614; neighbours 6 O at 1.79–1.91 Å
Fe ×1 at 0.6435 0.1465 0.5708; neighbours 6 O at 1.93–2.07 Å
P ×1 at 0.2488 0.4550 0.7602; neighbours 4 O at 1.51–1.57 Å
P ×1 at 0.0445 0.9549 0.2438; neighbours 4 O at 1.51–1.57 Å
P ×1 at 0.9699 0.0379 0.7538; neighbours 4 O at 1.50–1.59 Å
P ×1 at 0.5441 0.7345 0.7570; neighbours 4 O at 1.50–1.57 Å
P ×1 at 0.7606 0.5369 0.2422; neighbours 4 O at 1.50–1.59 Å
P ×1 at 0.4584 0.2543 0.2460; neighbours 4 O at 1.50–1.59 Å
O ×1 at 0.4874 0.2017 0.4260; neighbours 1 P at 1.50 Å, 1 Fe at 1.93 Å
O ×1 at 0.5206 0.7783 0.5769; neighbours 1 P at 1.50 Å, 1 Fe at 1.93 Å
O ×1 at 0.9993 0.1696 0.8153; neighbours 1 P at 1.53 Å, 1 Fe at 1.86 Å
O ×1 at 0.2985 0.4782 0.9043; neighbours 1 P at 1.57 Å, 1 Fe at 1.83 Å
O ×1 at 0.2732 0.6208 0.5788; neighbours 1 P at 1.52 Å, 1 Fe at 1.99 Å, 1 Li at 2.27 Å
O ×1 at 0.9970 0.8186 0.8956; neighbours 1 P at 1.59 Å, 1 Fe at 1.82 Å
O ×1 at 0.0259 0.4850 0.8179; neighbours 1 P at 1.54 Å, 1 Li at 1.90 Å, 1 Fe at 1.91 Å
O ×1 at 0.6246 0.7499 0.2402; neighbours 1 P at 1.51 Å, 1 Fe at 2.01 Å, 1 Li at 2.25 Å
O ×1 at 0.3202 0.4754 0.1986; neighbours 1 P at 1.54 Å, 1 Fe at 1.87 Å
O ×1 at 0.9839 0.5048 0.1848; neighbours 1 P at 1.54 Å, 1 Fe at 1.86 Å
O ×1 at 0.2588 0.8812 0.2387; neighbours 1 P at 1.51 Å, 1 Fe at 2.01 Å, 1 Li at 2.26 Å
O ×1 at 0.0087 0.8224 0.1875; neighbours 1 P at 1.54 Å, 1 Fe at 1.86 Å
O ×1 at 0.0077 0.1733 0.1080; neighbours 1 P at 1.57 Å, 1 Fe at 1.82 Å
O ×1 at 0.3359 0.7784 0.9098; neighbours 1 P at 1.57 Å, 1 Fe at 1.84 Å
O ×1 at 0.3874 0.2439 0.7571; neighbours 1 P at 1.51 Å, 1 Fe at 1.98 Å, 1 Li at 2.36 Å
O ×1 at 0.7569 0.1055 0.7566; neighbours 1 P at 1.51 Å, 1 Fe at 2.01 Å, 1 Li at 2.37 Å
O ×1 at 0.7117 0.5135 0.0958; neighbours 1 P at 1.59 Å, 1 Fe at 1.81 Å
O ×1 at 0.7161 0.3807 0.4245; neighbours 1 P at 1.50 Å, 1 Fe at 1.93 Å
O ×1 at 0.6718 0.2123 0.0924; neighbours 1 P at 1.59 Å, 1 Fe at 1.79 Å
O ×1 at 0.8952 0.9621 0.4345; neighbours 1 P at 1.52 Å, 1 Li at 1.91 Å, 1 Fe at 2.02 Å
O ×1 at 0.3883 0.1166 0.2390; neighbours 1 P at 1.51 Å, 1 Fe at 2.02 Å, 1 Li at 2.15 Å
O ×1 at 0.1235 0.0216 0.5696; neighbours 1 P at 1.50 Å, 1 Fe at 1.95 Å
O ×1 at 0.6337 0.8668 0.7488; neighbours 1 P at 1.52 Å, 1 Li at 2.00 Å, 1 Fe at 2.07 Å
O ×1 at 0.6893 0.5138 0.8035; neighbours 1 P at 1.55 Å, 1 Fe at 1.86 Å
Volume 204.0 Å³ per formula unit, formation energy -2.055 eV/atom

---

### Li9Fe7P12O48
Space group P1 (No. 1), 76 atoms in the conventional cell
Cell: a = 8.604 Å, b = 8.639 Å, c = 11.995 Å, α = 90.09 °, β = 90.55 °, γ = 90.62 °
Li: neighbours 4 to 6 O at 1.85–2.28 Å
Fe: neighbours 6 O at 1.87–2.20 Å
P: neighbours 4 O at 1.49–1.58 Å
O: neighbours 1 P at 1.49–1.58 Å, 0 to 1 Fe at 1.87–2.20 Å, 0 to 2 Li at 1.85–2.28 Å
Volume 891.5 Å³ per formula unit, formation energy -2.189 eV/atom

---

### LiFePO4
Space group I-4 (No. 82), 14 atoms in the conventional cell
Cell: a = 4.887 Å, c = 7.052 Å
Li ×2 at 0.0000 0.5000 0.7500; neighbours 4 O at 1.99 Å
Fe ×2 at 0.0000 0.5000 0.2500; neighbours 4 O at 2.01 Å
P ×2 at 0.5000 0.5000 0.5000; neighbours 4 O at 1.54 Å
O ×8 at 0.6851 0.6812 0.6239; neighbours 1 P at 1.54 Å, 1 Li at 1.99 Å, 1 Fe at 2.01 Å
Volume 84.2 Å³ per formula unit, formation energy -2.331 eV/atom
Same arrangement of atoms: LiBGeO4

---

### Li5Fe2P5O18
Space group P-1 (No. 2), 60 atoms in the conventional cell
Cell: a = 6.426 Å, b = 9.178 Å, c = 10.396 Å, α = 96.11 °, β = 93.27 °, γ = 91.21 °
Li ×2 at 0.9694 0.0469 0.8737; neighbours 4 O at 1.90–2.26 Å
Li ×2 at 0.8337 0.1331 0.3554; neighbours 4 O at 1.88–2.12 Å
Li ×2 at 0.1207 0.2093 0.6606; neighbours 5 O at 1.95–2.28 Å
Li ×2 at 0.5556 0.2754 0.5850; neighbours 5 O at 1.97–2.36 Å
Li ×2 at 0.3405 0.3662 0.8583; neighbours 5 O at 1.96–2.26 Å
Fe ×2 at 0.6669 0.2341 0.0518; neighbours 6 O at 2.01–2.15 Å
Fe ×2 at 0.2308 0.3577 0.4032; neighbours 6 O at 1.92–2.11 Å
P ×2 at 0.4816 0.0440 0.7978; neighbours 4 O at 1.50–1.56 Å
P ×2 at 0.2214 0.0117 0.4031; neighbours 4 O at 1.50–1.58 Å
P ×2 at 0.1694 0.2683 0.1007; neighbours 4 O at 1.49–1.58 Å
P ×2 at 0.8385 0.4200 0.8239; neighbours 4 O at 1.49–1.60 Å
P ×2 at 0.7173 0.4189 0.3464; neighbours 4 O at 1.53 Å
O ×2 at 0.9694 0.0171 0.6895; neighbours 1 P at 1.52 Å, 3 Li at 1.90–2.05 Å
O ×2 at 0.6553 0.0722 0.9041; neighbours 1 P at 1.52 Å, 1 Fe at 2.02 Å, 1 Li at 2.07 Å
O ×2 at 0.4206 0.0339 0.3249; neighbours 2 P at 1.56 Å
O ×2 at 0.7385 0.1153 0.5208; neighbours 1 P at 1.50 Å, 2 Li at 1.88–1.98 Å
O ×2 at 0.6749 0.0745 0.1723; neighbours 1 P at 1.53 Å, 1 Fe at 2.03 Å, 1 Li at 2.12 Å
O ×2 at 0.3862 0.1795 0.7539; neighbours 1 P at 1.50 Å, 3 Li at 1.95–2.36 Å
O ×2 at 0.2129 0.1612 0.4831; neighbours 1 P at 1.53 Å, 1 Li at 1.98 Å, 1 Fe at 2.07 Å
O ×2 at 0.9858 0.1696 0.0439; neighbours 1 P at 1.52 Å, 2 Li at 1.99–2.26 Å, 1 Fe at 2.15 Å
O ×2 at 0.0236 0.3251 0.8135; neighbours 1 P at 1.49 Å, 2 Li at 1.96–2.08 Å
O ×2 at 0.2301 0.2435 0.2372; neighbours 1 P at 1.49 Å, 1 Fe at 1.92 Å
O ×2 at 0.6758 0.3705 0.9131; neighbours 1 P at 1.53 Å, 1 Fe at 2.01 Å, 1 Li at 2.20 Å
O ×2 at 0.3574 0.2579 0.0187; neighbours 1 P at 1.52 Å, 1 Fe at 2.02 Å, 1 Li at 2.03 Å
O ×2 at 0.9195 0.3421 0.3811; neighbours 1 P at 1.53 Å, 1 Li at 1.97 Å, 1 Fe at 2.00 Å
O ×2 at 0.5402 0.3481 0.4131; neighbours 1 P at 1.53 Å, 1 Li at 1.97 Å, 1 Fe at 1.99 Å
O ×2 at 0.7399 0.4520 0.6920; neighbours 1 P at 1.54 Å, 1 Fe at 2.11 Å, 1 Li at 2.16 Å
O ×2 at 0.2604 0.4191 0.5975; neighbours 1 P at 1.54 Å, 1 Fe at 2.04 Å, 2 Li at 2.28–2.34 Å
O ×2 at 0.6753 0.4025 0.1977; neighbours 1 P at 1.55 Å, 1 Fe at 2.04 Å, 1 Li at 2.26 Å
O ×2 at 0.0769 0.4262 0.1016; neighbours 2 P at 1.58–1.60 Å
Volume 304.2 Å³ per formula unit, formation energy -2.467 eV/atom

---

### LiFeP2O7
Space group C2 (No. 5), 22 atoms in the conventional cell
Cell: a = 6.484 Å, b = 8.064 Å, c = 4.491 Å, β = 103.64 °
Li ×2 at 0.0000 0.7496 0.5000; neighbours 4 O at 2.06–2.08 Å
Fe ×2 at 0.0000 0.1253 0.5000; neighbours 6 O at 1.94–2.04 Å
P ×4 at 0.2083 0.4606 0.9103; neighbours 4 O at 1.50–1.59 Å
O ×4 at 0.1689 0.2946 0.7543; neighbours 1 P at 1.50 Å, 1 Fe at 1.94 Å
O ×4 at 0.3730 0.4440 0.2117; neighbours 1 P at 1.52 Å, 1 Fe at 2.00 Å, 1 Li at 2.08 Å
O ×4 at 0.2496 0.5974 0.6982; neighbours 1 P at 1.52 Å, 1 Fe at 2.04 Å, 1 Li at 2.06 Å
O ×2 at 0.0000 0.5270 0.0000; neighbours 2 P at 1.59 Å
Volume 114.1 Å³ per formula unit, formation energy -2.414 eV/atom

---

### Li3Fe2P5O16
Space group P2/c (No. 13), 52 atoms in the conventional cell
Cell: a = 4.976 Å, b = 6.845 Å, c = 18.032 Å, β = 93.13 °
Li ×2 at 0.5000 0.0103 0.2500; neighbours 4 O at 1.94–2.26 Å
Li ×4 at 0.2606 0.3256 0.5340; neighbours 4 O at 1.96–2.20 Å
Fe ×4 at 0.7337 0.8285 0.9108; neighbours 6 O at 2.05–2.27 Å
P ×4 at 0.7743 0.1309 0.5878; neighbours 4 O at 1.51–1.63 Å
P ×4 at 0.7391 0.4642 0.1243; neighbours 4 O at 1.50–1.58 Å
P ×2 at 0.0000 0.2354 0.2500; neighbours 4 O at 1.49–1.57 Å
O ×4 at 0.8110 0.3175 0.6433; neighbours 2 P at 1.57–1.63 Å
O ×4 at 0.3880 0.2072 0.9798; neighbours 1 P at 1.52 Å, 1 Li at 1.96 Å, 1 Fe at 2.11 Å
O ×4 at 0.8200 0.1250 0.2980; neighbours 1 P at 1.49 Å, 1 Li at 1.94 Å, 1 Fe at 2.13 Å
O ×4 at 0.8085 0.3790 0.2043; neighbours 2 P at 1.57 Å
O ×4 at 0.9381 0.0850 0.9293; neighbours 1 P at 1.51 Å, 1 Fe at 2.05 Å, 1 Li at 2.05 Å
O ×4 at 0.5583 0.4478 0.3922; neighbours 1 P at 1.50 Å, 1 Fe at 2.10 Å, 1 Li at 2.20 Å
O ×4 at 0.3729 0.9820 0.8681; neighbours 1 P at 1.51 Å, 1 Fe at 2.18 Å, 1 Li at 2.26 Å
O ×4 at 0.0871 0.3777 0.4324; neighbours 1 P at 1.50 Å, 1 Li at 2.01 Å, 1 Fe at 2.27 Å
Volume 306.6 Å³ per formula unit, formation energy -2.421 eV/atom